Crystal structure (calculated, machine-learned potential, ±0.7 kcal/mol per atom)

### MgCrNbO4
Space group Imm2 (No. 44), 14 atoms in the conventional cell
Cell: a = 3.943 Å, b = 4.090 Å, c = 9.590 Å
Mg ×2; neighbours 6 O at 2.01–2.24 Å
Nb ×2; neighbours 6 O at 1.99–2.15 Å
Cr ×2; neighbours 5 O at 2.05–2.21 Å
O ×2; neighbours 2 Nb at 2.05 Å, 1 Mg at 2.08 Å, 1 Cr at 2.21 Å
O ×2; neighbours 2 Mg at 2.01 Å, 2 Cr at 2.05 Å, 1 Nb at 2.15 Å
O ×2; neighbours 2 Nb at 1.99 Å, 1 Mg at 2.24 Å
O ×2; neighbours 2 Mg at 2.05 Å, 2 Cr at 2.08 Å, 1 Nb at 2.11 Å
Volume 77.3 Å³ per formula unit, formation energy -396 kcal/mol

* * *

Crystal structures (±5 kJ/mol per atom)

Na2CoS2O12
Space group Pc (No. 7), 34 atoms in the conventional cell
Cell: a = 5.080 Å, b = 7.817 Å, c = 11.504 Å, β = 106.43 °
Na ×2; neighbours 6 O at 2.27–2.65 Å
Na ×2; neighbours 6 O at 2.29–2.63 Å
Co ×2; neighbours 6 O at 1.76–1.91 Å
S ×2; neighbours 4 O at 1.45–1.54 Å
S ×2; neighbours 4 O at 1.45–1.54 Å
O ×2; neighbours 1 S at 1.45 Å, 1 Na at 2.27 Å
O ×2; neighbours 1 S at 1.45 Å, 1 Na at 2.29 Å
O ×2; neighbours 1 Co at 1.76 Å, 1 Na at 2.63 Å
O ×2; neighbours 1 Co at 1.78 Å, 1 Na at 2.65 Å
O ×2; neighbours 1 S at 1.47 Å, 2 Na at 2.33–2.35 Å
O ×2; neighbours 1 S at 1.47 Å, 2 Na at 2.32–2.37 Å
O ×2; neighbours 1 S at 1.45 Å, 1 Na at 2.32 Å
O ×2; neighbours 1 S at 1.45 Å, 1 Na at 2.34 Å
O ×2; neighbours 1 S at 1.54 Å, 1 Co at 1.91 Å
O ×2; neighbours 1 S at 1.54 Å, 1 Co at 1.91 Å
O ×2; neighbours 1 Co at 1.77 Å, 1 Na at 2.51 Å
O ×2; neighbours 1 Co at 1.77 Å, 1 Na at 2.48 Å
Volume 219.1 Å³ per formula unit, formation energy -1514 kJ/mol

Rb2MnFeC6N6
Space group Fm-3m (No. 225), 64 atoms in the conventional cell
Cell: a = 10.052 Å
Rb ×8; neighbours 12 N at 3.60 Å
Mn ×4; neighbours 6 N at 1.96 Å
Fe ×4; neighbours 6 C at 1.89 Å
C ×24; neighbours 1 N at 1.17 Å, 1 Fe at 1.89 Å
N ×24; neighbours 1 C at 1.17 Å, 1 Mn at 1.96 Å, 4 Rb at 3.60 Å
Volume 253.9 Å³ per formula unit, formation energy -240 kJ/mol

Mg6YSb
Space group Amm2 (No. 38), 16 atoms in the conventional cell
Cell: a = 5.027 Å, b = 6.530 Å, c = 11.606 Å
Y ×2; neighbours 2 Sb at 3.16 Å, 10 Mg at 3.27–3.36 Å
Mg ×4; neighbours 8 Mg at 3.03–3.50 Å, 2 Sb at 3.19 Å, 2 Y at 3.31–3.36 Å
Mg ×2; neighbours 10 Mg at 3.08–3.43 Å, 2 Y at 3.28 Å
Mg ×4; neighbours 8 Mg at 3.05–3.44 Å, 1 Sb at 3.06 Å, 2 Y at 3.27 Å
Mg ×2; neighbours 10 Mg at 3.08–3.44 Å, 2 Sb at 3.29 Å
Sb ×2; neighbours 8 Mg at 3.06–3.29 Å, 2 Y at 3.16 Å
Volume 190.5 Å³ per formula unit, formation energy -121 kJ/mol

La7BP2O17
Space group P2_1/c (No. 14), 108 atoms in the conventional cell
Cell: a = 6.994 Å, b = 17.832 Å, c = 13.582 Å, β = 113.37 °
La ×4; neighbours 7 O at 2.31–2.60 Å
La ×4; neighbours 8 O at 2.31–2.79 Å
La ×4; neighbours 9 O at 2.37–3.35 Å
La ×4; neighbours 9 O at 2.37–3.34 Å
La ×4; neighbours 8 O at 2.29–2.90 Å
La ×4; neighbours 8 O at 2.36–3.31 Å
La ×4; neighbours 7 O at 2.34–2.71 Å
B ×4; neighbours 3 O at 1.37–1.40 Å
P ×4; neighbours 4 O at 1.53–1.55 Å
P ×4; neighbours 4 O at 1.51–1.55 Å
O ×4; neighbours 1 P at 1.53 Å, 2 La at 2.50–2.71 Å
O ×4; neighbours 1 B at 1.40 Å, 3 La at 2.45–2.55 Å
O ×4; neighbours 4 La at 2.31–2.42 Å
O ×4; neighbours 4 La at 2.31–2.42 Å
O ×4; neighbours 1 P at 1.55 Å, 3 La at 2.49–2.72 Å
O ×4; neighbours 1 P at 1.51 Å, 3 La at 2.60–3.34 Å
O ×4; neighbours 4 La at 2.40–2.56 Å
O ×4; neighbours 1 P at 1.55 Å, 3 La at 2.57–2.67 Å
O ×4; neighbours 4 La at 2.29–2.45 Å
O ×4; neighbours 1 P at 1.54 Å, 3 La at 2.49–2.82 Å
O ×4; neighbours 1 P at 1.53 Å, 3 La at 2.63–3.31 Å
O ×4; neighbours 4 La at 2.36–2.50 Å
O ×4; neighbours 1 P at 1.53 Å, 3 La at 2.51–2.98 Å
O ×4; neighbours 1 B at 1.37 Å, 3 La at 2.52–2.78 Å
O ×4; neighbours 1 B at 1.38 Å, 3 La at 2.58–2.64 Å
O ×4; neighbours 4 La at 2.34–2.64 Å
O ×4; neighbours 1 P at 1.54 Å, 3 La at 2.53–3.35 Å
Volume 388.7 Å³ per formula unit, formation energy -9219 kJ/mol

MnFe2Ti3P6O24
Space group R3 (No. 146), 108 atoms in the conventional cell
Cell: a = 8.573 Å, c = 20.471 Å
Ti ×3; neighbours 6 O at 1.87–2.03 Å
Ti ×3; neighbours 6 O at 1.85–1.99 Å
Ti ×3; neighbours 6 O at 1.86–2.07 Å
Mn ×3; neighbours 6 O at 2.03–2.20 Å
Fe ×3; neighbours 6 O at 2.12–2.16 Å
Fe ×3; neighbours 6 O at 2.17–2.20 Å
P ×9; neighbours 4 O at 1.48–1.55 Å
P ×9; neighbours 4 O at 1.51–1.54 Å
O ×9; neighbours 1 P at 1.53 Å, 1 Ti at 1.85 Å
O ×9; neighbours 1 P at 1.55 Å, 1 Ti at 2.03 Å, 1 Fe at 2.16 Å
O ×9; neighbours 1 P at 1.48 Å, 1 Mn at 2.03 Å
O ×9; neighbours 1 P at 1.55 Å, 1 Ti at 1.99 Å, 1 Fe at 2.20 Å
O ×9; neighbours 1 P at 1.54 Å, 1 Ti at 1.87 Å
O ×9; neighbours 1 P at 1.51 Å, 1 Fe at 2.12 Å, 1 Mn at 2.20 Å
O ×9; neighbours 1 P at 1.54 Å, 1 Ti at 2.07 Å, 1 Fe at 2.17 Å
O ×9; neighbours 1 P at 1.55 Å, 1 Ti at 1.86 Å
Volume 434.3 Å³ per formula unit, formation energy -9075 kJ/mol

BaCo2NdO5
Space group P4/mmm (No. 123), 9 atoms in the conventional cell
Cell: a = 3.926 Å, c = 7.517 Å
Ba ×1; neighbours 12 O at 2.78–3.02 Å
Nd ×1; neighbours 8 O at 2.45 Å
Co ×2; neighbours 5 O at 1.91–2.00 Å
O ×4; neighbours 2 Co at 2.00 Å, 2 Nd at 2.45 Å, 2 Ba at 3.02 Å
O ×1; neighbours 2 Co at 1.91 Å, 4 Ba at 2.78 Å
Volume 115.8 Å³ per formula unit, formation energy -2053 kJ/mol